## Relaxed crystal structure (calculated, from a machine-learned potential, ±0.03 eV/atom)

### Na5Al2Ga2P5SO24
Space group P1 (No. 1), 117 atoms in the conventional cell
Cell: a = 8.465 Å, b = 8.480 Å, c = 21.229 Å, α = 90.05 °, β = 90.09 °, γ = 119.89 °
Na: neighbours 6 to 8 O at 2.24–2.91 Å
Al: neighbours 6 O at 1.82–2.14 Å
Ga: neighbours 6 O at 1.86–2.15 Å
P: neighbours 4 O at 1.51–1.55 Å
S: neighbours 4 O at 1.45–1.48 Å
O: neighbours 0 to 1 S at 1.45–1.48 Å, 0 to 1 Ga at 1.86–2.15 Å, 0 to 1 P at 1.51–1.55 Å, 0 to 3 Na at 2.24–2.91 Å, 0 to 1 Al at 1.82–2.14 Å
Volume 440.4 Å³ per formula unit, formation energy -2.570 eV/atom